Relaxed crystal structure (computed, ±0.05 eV per atom)

HfPt4
Space group P4/mmm (No. 123), 20 atoms in the conventional cell
Cell: a = 3.959 Å, c = 19.871 Å
Hf ×2 at 0.5000 0.5000 0.1963; neighbours 12 Pt at 2.75–2.85 Å, 5 Hf at 3.96–4.03 Å
Hf ×2 at 0.5000 0.5000 0.3991; neighbours 12 Pt at 2.80–2.82 Å, 6 Hf at 3.96–4.03 Å
Pt ×1 at 0.0000 0.0000 0.0000; neighbours 12 Pt at 2.80 Å
Pt ×2 at 0.0000 0.0000 0.1999; neighbours 8 Pt at 2.80 Å, 4 Hf at 2.80 Å
Pt ×2 at 0.0000 0.0000 0.3998; neighbours 4 Hf at 2.80 Å, 8 Pt at 2.81 Å
Pt ×4 at 0.0000 0.5000 0.1003; neighbours 2 Hf at 2.75 Å, 10 Pt at 2.80 Å
Pt ×4 at 0.0000 0.5000 0.2997; neighbours 4 Hf at 2.80–2.85 Å, 8 Pt at 2.80 Å
Pt ×2 at 0.0000 0.5000 0.5000; neighbours 8 Pt at 2.80 Å, 4 Hf at 2.82 Å
Pt ×1 at 0.5000 0.5000 0.0000; neighbours 12 Pt at 2.80 Å
Volume 77.9 Å³ per formula unit, formation energy -4.44 eV per formula unit